Relaxed crystal structures (calculated, machine-learned potential, ±5 kJ/mol per atom)

Sr6MgW4O18
Space group P-1 (No. 2), 29 atoms in the conventional cell
Cell: a = 6.981 Å, b = 7.234 Å, c = 8.426 Å, α = 77.62 °, β = 82.63 °, γ = 87.24 °
Sr ×2 at 0.1053 0.7478 0.4913
Sr ×2 at 0.6059 0.8631 0.2432
Sr ×2 at 0.2432 0.6213 0.9733
Mg ×1 at 0.0000 0.0000 0.0000
W ×2 at 0.1807 0.1536 0.1783
W ×2 at 0.6354 0.6621 0.6430
O ×2 at 0.0950 0.9119 0.7902
O ×2 at 0.2361 0.9059 0.1348
O ×2 at 0.1138 0.4065 0.2305
O ×2 at 0.4435 0.7724 0.5299
O ×2 at 0.8003 0.9116 0.5842
O ×2 at 0.5391 0.8001 0.8399
O ×2 at 0.4733 0.5461 0.2236
O ×2 at 0.2192 0.4071 0.5316
O ×2 at 0.1464 0.2615 0.9573
Volume 412.1 Å³ per formula unit, formation energy −7668 kJ/mol

V2H2P2O11
Space group Pmmn (No. 59), 34 atoms in the conventional cell, origin choice 2
Cell: a = 7.203 Å, b = 9.325 Å, c = 5.882 Å
V ×4 at 0.0373 0.2500 0.5170
P ×4 at 0.2500 0.5168 0.2641
H ×4 at 0.2500 0.1620 0.8876
O ×4 at 0.2500 0.4790 0.0224
O ×8 at 0.0764 0.6047 0.3341
O ×4 at 0.2500 0.3836 0.4289
O ×4 at 0.9400 0.2500 0.2778
O ×2 at 0.2500 0.2500 0.7892
Volume 197.5 Å³ per formula unit, formation energy −3504 kJ/mol

Er3Mn3Ga2Ge
Space group P-62m (No. 189), 9 atoms in the conventional cell
Cell: a = 7.070 Å, c = 4.109 Å
Er ×3 at 0.0000 0.4145 0.0000
Mn ×3 at 0.0000 0.7597 0.5000
Ga ×2 at 0.3333 0.6667 0.5000
Ge ×1 at 0.0000 0.0000 0.0000
Volume 177.9 Å³ per formula unit, formation energy −445 kJ/mol

---

### CsNa3U4Mo2O20
Space group P-1 (No. 2), 30 atoms in the conventional cell
Cell: a = 6.423 Å, b = 6.864 Å, c = 11.347 Å, α = 84.37 °, β = 76.94 °, γ = 80.23 °
Cs ×1 at 0.0000 0.5000 0.0000; neighbours 12 O at 2.95–3.87 Å
Na ×2 at 0.9427 0.0223 0.3353; neighbours 7 O at 2.39–2.73 Å
Na ×1 at 0.0000 0.5000 0.5000; neighbours 8 O at 2.30–2.93 Å
U ×2 at 0.5096 0.2416 0.5645; neighbours 7 O at 1.84–2.44 Å
U ×2 at 0.4577 0.2646 0.2447; neighbours 7 O at 1.81–2.55 Å
Mo ×2 at 0.3891 0.8266 0.0985; neighbours 5 O at 1.71–2.34 Å
O ×2 at 0.5700 0.8409 0.9469; neighbours 2 Mo at 1.85–2.34 Å, 1 U at 2.41 Å, 1 Cs at 3.43 Å
O ×2 at 0.5392 0.0796 0.3969; neighbours 3 U at 2.15–2.27 Å, 1 Na at 2.50 Å
O ×2 at 0.8082 0.1907 0.5303; neighbours 1 U at 1.85 Å, 3 Na at 2.51–2.63 Å
O ×2 at 0.2127 0.2866 0.6101; neighbours 1 U at 1.84 Å, 2 Na at 2.30–2.46 Å
O ×2 at 0.4668 0.8940 0.2309; neighbours 1 Mo at 1.81 Å, 2 U at 2.44–2.55 Å
O ×2 at 0.1660 0.2764 0.2981; neighbours 1 U at 1.82 Å, 2 Na at 2.39–2.79 Å, 1 Cs at 3.87 Å
O ×2 at 0.5365 0.5413 0.6081; neighbours 3 U at 2.21–2.38 Å, 1 Na at 2.93 Å
O ×2 at 0.7462 0.2490 0.1839; neighbours 1 U at 1.81 Å, 1 Na at 2.60 Å, 1 Cs at 2.95 Å
O ×2 at 0.4098 0.5666 0.1262; neighbours 1 Mo at 1.77 Å, 1 U at 2.37 Å, 2 Cs at 3.38–3.70 Å
O ×2 at 0.1187 0.9020 0.1065; neighbours 1 Mo at 1.71 Å, 1 Na at 2.73 Å, 1 Cs at 3.38 Å
Volume 479.3 Å³ per formula unit, formation energy −8079 kJ/mol

### Na3Mg2In2PS5O24
Space group P1 (No. 1), 111 atoms in the conventional cell
Cell: a = 8.670 Å, b = 8.675 Å, c = 22.054 Å, α = 89.93 °, β = 89.79 °, γ = 60.08 °
Na: neighbours 6 to 8 O at 2.28–3.05 Å
Mg: neighbours 6 O at 1.94–2.16 Å
In: neighbours 6 O at 2.00–2.23 Å
P: neighbours 4 O at 1.50–1.56 Å
S: neighbours 4 O at 1.44–1.49 Å
O: neighbours 0 to 1 S at 1.44–1.49 Å, 0 to 1 In at 2.00–2.23 Å, 0 to 2 Na at 2.28–3.05 Å, 0 to 1 P at 1.50–1.56 Å, 0 to 1 Mg at 1.94–2.16 Å
Volume 479.3 Å³ per formula unit, formation energy −7455 kJ/mol

### MgHf8N8O4
Space group P1 (No. 1), 21 atoms in the conventional cell
Cell: a = 5.688 Å, b = 5.706 Å, c = 10.682 Å, α = 75.05 °, β = 74.84 °, γ = 60.26 °
Hf ×1 at 0.1603 0.5101 0.2394; neighbours 2 O at 2.04–2.47 Å, 4 N at 2.06–2.39 Å
Hf ×1 at 0.9926 0.9832 0.8181; neighbours 3 N at 1.98–2.09 Å, 1 O at 2.00 Å
Hf ×1 at 0.2864 0.2756 0.9384; neighbours 3 N at 1.98–2.11 Å, 1 O at 2.00 Å
Hf ×1 at 0.7557 0.0665 0.5243; neighbours 4 N at 2.09–2.39 Å, 2 O at 2.09–2.44 Å
Hf ×1 at 0.4118 0.7357 0.5168; neighbours 2 O at 2.04–2.35 Å, 4 N at 2.12–2.38 Å
Hf ×1 at 0.8433 0.1749 0.2334; neighbours 4 N at 2.05–2.36 Å, 2 O at 2.08–2.46 Å
Hf ×1 at 0.4993 0.8159 0.2351; neighbours 4 N at 2.00–2.42 Å, 2 O at 2.11–2.48 Å
Hf ×1 at 0.0507 0.4278 0.5228; neighbours 4 N at 2.05–2.40 Å, 2 O at 2.09–2.52 Å
Mg ×1 at 0.6571 0.6472 0.8241; neighbours 1 O at 1.97 Å, 3 N at 2.00–2.15 Å
N ×1 at 0.7970 0.4458 0.3798; neighbours 6 Hf at 2.31–2.42 Å
N ×1 at 0.2050 0.1997 0.1449; neighbours 4 Hf at 2.09–2.15 Å
N ×1 at 0.0526 0.0465 0.6130; neighbours 4 Hf at 2.09–2.15 Å
N ×1 at 0.1074 0.8039 0.3802; neighbours 6 Hf at 2.29–2.40 Å
N ×1 at 0.6355 0.9756 0.8707; neighbours 2 Hf at 1.98 Å, 1 Mg at 2.00 Å
N ×1 at 0.5266 0.5184 0.1573; neighbours 3 Hf at 2.00–2.06 Å
N ×1 at 0.7028 0.7200 0.6132; neighbours 3 Hf at 2.05–2.12 Å, 1 Mg at 2.15 Å
N ×1 at 0.9798 0.2943 0.8740; neighbours 2 Hf at 1.98 Å, 1 Mg at 2.00 Å
O ×1 at 0.8573 0.8627 0.1601; neighbours 3 Hf at 2.04–2.11 Å
O ×1 at 0.4606 0.1112 0.3813; neighbours 6 Hf at 2.35–2.52 Å
O ×1 at 0.3074 0.6281 0.8740; neighbours 1 Mg at 1.97 Å, 2 Hf at 2.00 Å
O ×1 at 0.3834 0.3832 0.5931; neighbours 3 Hf at 2.04–2.09 Å
Volume 287.1 Å³ per formula unit, formation energy −4130 kJ/mol

### Cs3Cu2I5
Space group Pnma (No. 62), 40 atoms in the conventional cell
Cell: a = 10.013 Å, b = 11.493 Å, c = 14.193 Å
Cs ×8 at 0.5526 0.9892 0.3235; neighbours 9 I at 3.83–4.22 Å
Cs ×4 at 0.9107 0.7500 0.5515; neighbours 8 I at 3.68–3.88 Å
Cu ×4 at 0.7441 0.2500 0.6312; neighbours 3 I at 2.51–2.56 Å
Cu ×4 at 0.2871 0.7500 0.5468; neighbours 4 I at 2.57–2.76 Å
I ×4 at 0.3443 0.7500 0.2036; neighbours 1 Cu at 2.51 Å, 5 Cs at 3.68–4.03 Å
I ×4 at 0.9604 0.2500 0.0108; neighbours 1 Cu at 2.58 Å, 5 Cs at 3.76–3.92 Å
I ×4 at 0.2028 0.7500 0.7175; neighbours 1 Cu at 2.57 Å, 6 Cs at 3.76–4.22 Å
I ×8 at 0.6932 0.5587 0.0500; neighbours 2 Cu at 2.56–2.76 Å, 5 Cs at 3.70–4.18 Å
Volume 408.3 Å³ per formula unit, formation energy −1191 kJ/mol

### Pr2Cl3O16
Space group C2 (No. 5), 84 atoms in the conventional cell
Cell: a = 14.539 Å, b = 9.227 Å, c = 10.254 Å, β = 111.29 °
Pr ×4 at 0.6457 0.6686 0.7887; neighbours 10 O at 2.17–3.29 Å, 3 Cl at 3.58–3.68 Å
Pr ×4 at 0.3589 0.3172 0.7087; neighbours 10 O at 2.13–3.27 Å, 3 Cl at 3.52–3.78 Å
Cl ×4 at 0.3646 0.2793 0.0783; neighbours 4 O at 1.43–1.44 Å, 2 Pr at 3.62–3.78 Å
Cl ×4 at 0.6342 0.7187 0.4266; neighbours 4 O at 1.43 Å, 2 Pr at 3.61–3.68 Å
Cl ×2 at 0.5000 0.6117 0.0000; neighbours 4 O at 1.43 Å, 2 Pr at 3.58 Å
Cl ×2 at 0.5000 0.3853 0.5000; neighbours 4 O at 1.43 Å, 2 Pr at 3.52 Å
O ×4 at 0.2829 0.1805 0.0420; neighbours 1 Cl at 1.44 Å, 1 Pr at 2.64 Å
O ×4 at 0.7189 0.8117 0.4605; neighbours 1 Cl at 1.44 Å, 1 Pr at 2.62 Å
O ×4 at 0.4012 0.2870 0.9662; neighbours 1 Cl at 1.43 Å, 1 Pr at 2.50 Å
O ×4 at 0.5955 0.7278 0.5375; neighbours 1 Cl at 1.44 Å, 1 Pr at 2.47 Å
O ×4 at 0.2802 0.8979 0.2123; neighbours 1 O at 1.33 Å, 2 Pr at 2.38–2.55 Å
O ×4 at 0.7279 0.1186 0.2673; neighbours 1 O at 1.45 Å, 2 Pr at 2.17–2.29 Å
O ×4 at 0.5569 0.2328 0.7983; neighbours 1 Cl at 1.43 Å, 1 Pr at 2.80 Å
O ×4 at 0.4422 0.7631 0.6999; neighbours 1 Cl at 1.43 Å, 1 Pr at 2.89 Å
O ×4 at 0.6269 0.9248 0.7731; neighbours 1 O at 1.33 Å, 1 Pr at 2.38 Å
O ×4 at 0.3624 0.0863 0.7090; neighbours 1 O at 1.45 Å, 1 Pr at 2.13 Å
O ×4 at 0.8298 0.9208 0.0995; neighbours 1 Cl at 1.44 Å, 1 Pr at 2.52 Å
O ×4 at 0.1643 0.0721 0.4143; neighbours 1 Cl at 1.44 Å, 1 Pr at 2.63 Å
O ×4 at 0.5807 0.6998 0.9977; neighbours 1 Cl at 1.43 Å, 1 Pr at 2.65 Å
O ×4 at 0.4197 0.2966 0.5018; neighbours 1 Cl at 1.43 Å, 1 Pr at 2.59 Å
O ×4 at 0.0305 0.0229 0.1242; neighbours 1 Cl at 1.44 Å, 2 Pr at 2.67–3.29 Å
O ×4 at 0.9692 0.9747 0.3763; neighbours 1 Cl at 1.44 Å, 2 Pr at 2.61–3.27 Å
Volume 320.4 Å³ per formula unit, formation energy −1593 kJ/mol

### TbFe4P12
Space group Im-3 (No. 204), 34 atoms in the conventional cell
Cell: a = 7.757 Å
Tb ×2 at 0.5000 0.5000 0.5000; neighbours 12 P at 2.97 Å, 8 Fe at 3.36 Å
Fe ×8 at 0.7500 0.7500 0.2500; neighbours 6 P at 2.24 Å, 2 Tb at 3.36 Å
P ×24 at 0.6478 0.8509 0.0000; neighbours 2 Fe at 2.24 Å, 2 P at 2.29–2.31 Å, 1 Tb at 2.97 Å
Volume 233.4 Å³ per formula unit, formation energy −974 kJ/mol

### Na
Space group Cmcm (No. 63), 4 atoms in the conventional cell
Cell: a = 3.728 Å, b = 6.527 Å, c = 6.127 Å
Na ×4 at 0.0000 0.3364 0.7500; neighbours 12 Na at 3.73–3.76 Å
Volume 37.3 Å³ per formula unit, formation energy 0 kJ/mol

### HfAu2Zn
Space group Fm-3m (No. 225), 16 atoms in the conventional cell
Cell: a = 6.493 Å
Hf ×4 at 0.5000 0.5000 0.5000; neighbours 8 Au at 2.81 Å, 6 Zn at 3.25 Å
Zn ×4 at 0.5000 0.5000 0.0000; neighbours 8 Au at 2.81 Å, 6 Hf at 3.25 Å
Au ×8 at 0.2500 0.2500 0.7500; neighbours 4 Hf at 2.81 Å, 4 Zn at 2.81 Å, 6 Au at 3.25 Å
Volume 68.4 Å³ per formula unit, formation energy −179 kJ/mol